Relaxed crystal structures (calculated, from a machine-learned potential, ±1.2 kcal/mol per atom)

Mg4Si3
Space group P1 (No. 1), 28 atoms in the conventional cell
Cell: a = 6.305 Å, b = 7.318 Å, c = 12.234 Å, α = 95.68 °, β = 95.27 °, γ = 105.21 °
Mg ×1 at 0.6297 0.9394 0.9364
Mg ×1 at 0.8223 0.6134 0.8907
Mg ×1 at 0.9520 0.7553 0.3867
Mg ×1 at 0.2655 0.4500 0.2453
Mg ×1 at 0.0633 0.1280 0.0451
Mg ×1 at 0.0698 0.3290 0.8303
Mg ×1 at 0.4897 0.9051 0.3592
Mg ×1 at 0.4405 0.2997 0.4461
Mg ×1 at 0.3121 0.9155 0.6228
Mg ×1 at 0.4405 0.5301 0.6903
Mg ×1 at 0.7865 0.7191 0.1411
Mg ×1 at 0.9418 0.2724 0.4062
Mg ×1 at 0.9346 0.5333 0.6205
Mg ×1 at 0.8772 0.9302 0.7395
Mg ×1 at 0.5961 0.3092 0.0409
Mg ×1 at 0.3076 0.8541 0.1157
Si ×1 at 0.7056 0.1166 0.5696
Si ×1 at 0.2727 0.6114 0.4615
Si ×1 at 0.3160 0.0881 0.8615
Si ×1 at 0.0603 0.4935 0.0552
Si ×1 at 0.2195 0.7440 0.8081
Si ×1 at 0.6330 0.2368 0.7617
Si ×1 at 0.6806 0.4117 0.2671
Si ×1 at 0.0911 0.0443 0.2573
Si ×1 at 0.6586 0.7495 0.5366
Si ×1 at 0.1019 0.1954 0.6090
Si ×1 at 0.3938 0.5922 0.9603
Si ×1 at 0.7189 0.0894 0.1996
Volume 134.5 Å³ per formula unit, formation energy 8 kcal/mol

MgSi
Space group C2/m (No. 12), 8 atoms in the conventional cell
Cell: a = 10.428 Å, b = 3.146 Å, c = 4.607 Å, β = 109.56 °
Mg ×4 at 0.3935 0.5000 0.1816
Si ×4 at 0.1566 0.5000 0.3484
Volume 35.6 Å³ per formula unit, formation energy 4 kcal/mol

Mg5Si9
Space group P1 (No. 1), 28 atoms in the conventional cell
Cell: a = 7.451 Å, b = 7.537 Å, c = 11.093 Å, α = 72.56 °, β = 73.76 °, γ = 60.98 °
Mg ×1 at 0.9858 0.4693 0.2971
Mg ×1 at 0.0632 0.7122 0.5873
Mg ×1 at 0.4974 0.6458 0.4072
Mg ×1 at 0.5857 0.0537 0.6245
Mg ×1 at 0.4526 0.1145 0.3666
Mg ×1 at 0.2325 0.9460 0.6340
Mg ×1 at 0.2041 0.6224 0.9322
Mg ×1 at 0.2888 0.2010 0.1123
Mg ×1 at 0.6470 0.3677 0.9561
Mg ×1 at 0.4022 0.8306 0.0104
Si ×1 at 0.5489 0.7250 0.7841
Si ×1 at 0.6417 0.8146 0.1657
Si ×1 at 0.8332 0.4194 0.5505
Si ×1 at 0.0756 0.7950 0.2840
Si ×1 at 0.4998 0.5134 0.6864
Si ×1 at 0.7000 0.3207 0.2181
Si ×1 at 0.8775 0.6061 0.8491
Si ×1 at 0.3447 0.5001 0.1845
Si ×1 at 0.8563 0.9535 0.7896
Si ×1 at 0.7952 0.2134 0.4309
Si ×1 at 0.8432 0.0028 0.1338
Si ×1 at 0.0152 0.0363 0.9126
Si ×1 at 0.1469 0.2861 0.7864
Si ×1 at 0.1502 0.0084 0.3644
Si ×1 at 0.8776 0.5127 0.0728
Si ×1 at 0.4610 0.2286 0.8464
Si ×1 at 0.1908 0.3289 0.5584
Si ×1 at 0.7828 0.7718 0.4549
Volume 256.5 Å³ per formula unit, formation energy 43 kcal/mol

Mg5Si6
Space group P1 (No. 1), 22 atoms in the conventional cell
Cell: a = 4.156 Å, b = 6.928 Å, c = 14.164 Å, α = 83.54 °, β = 88.72 °, γ = 87.78 °
Mg ×1 at 0.8736 0.0018 0.9601
Mg ×1 at 0.9244 0.8222 0.5165
Mg ×1 at 0.3995 0.8742 0.6689
Mg ×1 at 0.4093 0.1650 0.4901
Mg ×1 at 0.3616 0.2945 0.0330
Mg ×1 at 0.3790 0.6936 0.8852
Mg ×1 at 0.4240 0.4757 0.6150
Mg ×1 at 0.4020 0.6240 0.3653
Mg ×1 at 0.3907 0.8121 0.1074
Mg ×1 at 0.3711 0.2101 0.8040
Si ×1 at 0.8893 0.6038 0.0258
Si ×1 at 0.0580 0.4947 0.1880
Si ×1 at 0.1477 0.0061 0.3400
Si ×1 at 0.9163 0.4525 0.4756
Si ×1 at 0.8811 0.9137 0.7870
Si ×1 at 0.8572 0.8013 0.2493
Si ×1 at 0.8547 0.3133 0.3328
Si ×1 at 0.9074 0.5813 0.7416
Si ×1 at 0.8651 0.3932 0.8988
Si ×1 at 0.4407 0.2285 0.2339
Si ×1 at 0.8579 0.0889 0.1372
Si ×1 at 0.8891 0.1491 0.6408
Volume 202.4 Å³ per formula unit, formation energy 31 kcal/mol

MgSi
Space group P-1 (No. 2), 12 atoms in the conventional cell
Cell: a = 4.356 Å, b = 6.204 Å, c = 8.884 Å, α = 76.87 °, β = 89.30 °, γ = 73.34 °
Mg ×2 at 0.3297 0.2866 0.4915
Mg ×2 at 0.2314 0.4878 0.8314
Mg ×2 at 0.4161 0.0871 0.1690
Si ×2 at 0.9152 0.0770 0.3665
Si ×2 at 0.8596 0.2059 0.9748
Si ×2 at 0.8137 0.2864 0.6977
Volume 37.3 Å³ per formula unit, formation energy -1 kcal/mol

Mg4Si3
Space group P1 (No. 1), 28 atoms in the conventional cell
Cell: a = 6.571 Å, b = 7.026 Å, c = 12.355 Å, α = 92.24 °, β = 92.14 °, γ = 103.57 °
Mg ×1 at 0.6656 0.9014 0.9097
Mg ×1 at 0.5933 0.3798 0.8997
Mg ×1 at 0.1217 0.8331 0.4145
Mg ×1 at 0.0592 0.5415 0.1879
Mg ×1 at 0.1177 0.8980 0.8487
Mg ×1 at 0.0392 0.3110 0.9432
Mg ×1 at 0.5891 0.8722 0.4240
Mg ×1 at 0.4009 0.2897 0.3725
Mg ×1 at 0.4138 0.8413 0.6734
Mg ×1 at 0.3374 0.2759 0.6841
Mg ×1 at 0.8573 0.8826 0.1770
Mg ×1 at 0.8360 0.2276 0.3114
Mg ×1 at 0.9873 0.5122 0.6927
Mg ×1 at 0.9079 0.9184 0.6396
Mg ×1 at 0.5319 0.4889 0.1431
Mg ×1 at 0.4144 0.9420 0.2126
Si ×1 at 0.7084 0.2155 0.5481
Si ×1 at 0.2942 0.5449 0.5238
Si ×1 at 0.3325 0.1012 0.0216
Si ×1 at 0.8853 0.6585 0.0013
Si ×1 at 0.3311 0.5975 0.8428
Si ×1 at 0.7083 0.1693 0.7445
Si ×1 at 0.7649 0.5892 0.3344
Si ×1 at 0.1755 0.2034 0.1803
Si ×1 at 0.6796 0.5628 0.5311
Si ×1 at 0.0574 0.1960 0.4982
Si ×1 at 0.2634 0.7246 0.0219
Si ×1 at 0.7079 0.1785 0.0821
Volume 138.3 Å³ per formula unit, formation energy 13 kcal/mol

MgSi3
Space group P1 (No. 1), 8 atoms in the conventional cell
Cell: a = 3.686 Å, b = 5.540 Å, c = 8.022 Å, α = 106.46 °, β = 94.98 °, γ = 108.66 °
Mg ×1 at 0.0784 0.2424 0.5925
Mg ×1 at 0.8022 0.6155 0.3723
Si ×1 at 0.2941 0.6055 0.0947
Si ×1 at 0.6656 0.0375 0.8574
Si ×1 at 0.9903 0.1912 0.1646
Si ×1 at 0.0157 0.7673 0.7180
Si ×1 at 0.4338 0.0433 0.3078
Si ×1 at 0.7199 0.4973 0.8925
Volume 73.0 Å³ per formula unit, formation energy 17 kcal/mol

MgSi
Space group P-1 (No. 2), 12 atoms in the conventional cell
Cell: a = 3.921 Å, b = 6.218 Å, c = 9.954 Å, α = 93.43 °, β = 97.34 °, γ = 107.38 °
Mg ×2 at 0.4900 0.0770 0.3552
Mg ×2 at 0.2412 0.2498 0.8406
Mg ×2 at 0.7813 0.4848 0.6339
Si ×2 at 0.5016 0.1313 0.0952
Si ×2 at 0.9152 0.6047 0.9064
Si ×2 at 0.8865 0.8025 0.4497
Volume 38.1 Å³ per formula unit, formation energy 2 kcal/mol